# Relaxed crystal structures (calculated, ±5 kJ/mol per atom)

### GaFe7N2
Space group Fm-3m (No. 225), 40 atoms in the conventional cell
Cell: a = 7.593 Å
Ga ×4 at 0.0000 0.5000 0.5000; neighbours 12 Fe at 2.68 Å
Fe ×24 at 0.5000 0.2500 0.7500; neighbours 2 N at 1.90 Å, 10 Fe at 2.68 Å, 2 Ga at 2.68 Å
Fe ×4 at 0.0000 0.5000 0.0000; neighbours 12 Fe at 2.68 Å
N ×8 at 0.7500 0.2500 0.7500; neighbours 6 Fe at 1.90 Å
Volume 109.4 Å³ per formula unit, formation energy -69 kJ/mol

### MnH8S2O12
Space group Cc (No. 9), 184 atoms in the conventional cell
Cell: a = 19.907 Å, b = 9.069 Å, c = 10.305 Å, β = 104.12 °
Mn ×4 at 0.7507 0.2526 0.9937; neighbours 6 O at 1.86–1.91 Å
Mn ×4 at 0.9996 0.7520 0.2570; neighbours 6 O at 1.84–1.91 Å
H ×4 at 0.8611 0.1141 0.0255; neighbours 1 O at 0.99 Å
H ×4 at 0.8613 0.3983 0.0137; neighbours 1 O at 0.99 Å
H ×4 at 0.9068 0.7829 0.0473; neighbours 1 O at 0.99 Å
H ×4 at 0.9941 0.0153 0.1849; neighbours 1 O at 1.00 Å
H ×4 at 0.9614 0.5006 0.1778; neighbours 1 O at 0.99 Å
H ×4 at 0.7004 0.4970 0.0593; neighbours 1 O at 1.01 Å
H ×4 at 0.7012 0.0198 0.0596; neighbours 1 O at 1.00 Å
H ×4 at 0.8689 0.7603 0.1734; neighbours 1 O at 1.04 Å
H ×4 at 0.6301 0.2077 0.3283; neighbours 1 O at 1.03 Å
H ×4 at 0.7950 0.5107 0.4276; neighbours 1 O at 1.01 Å
H ×4 at 0.8028 0.9856 0.4263; neighbours 1 O at 1.01 Å
H ×4 at 0.5029 0.9895 0.3287; neighbours 1 O at 1.00 Å
H ×4 at 0.5381 0.5040 0.3335; neighbours 1 O at 0.99 Å
H ×4 at 0.5997 0.2388 0.4626; neighbours 1 O at 0.98 Å
H ×4 at 0.6386 0.8946 0.4516; neighbours 1 O at 0.99 Å
H ×4 at 0.6374 0.6174 0.5059; neighbours 1 O at 0.99 Å
S ×4 at 0.9798 0.2507 0.0464; neighbours 4 O at 1.43–1.54 Å
S ×4 at 0.7410 0.7484 0.1895; neighbours 4 O at 1.45–1.55 Å
S ×4 at 0.7580 0.2429 0.2955; neighbours 4 O at 1.45–1.55 Å
S ×4 at 0.5199 0.7534 0.4682; neighbours 4 O at 1.44–1.53 Å
O ×4 at 0.9444 0.1398 0.1096; neighbours 1 S at 1.47 Å
O ×4 at 0.9455 0.3945 0.0440; neighbours 1 S at 1.47 Å
O ×4 at 0.8169 0.1182 0.9562; neighbours 2 H at 0.99–1.01 Å, 1 Mn at 1.90 Å
O ×4 at 0.8111 0.4163 0.0027; neighbours 2 H at 0.99–1.01 Å, 1 Mn at 1.90 Å
O ×4 at 0.9119 0.7992 0.1441; neighbours 2 H at 0.99–1.04 Å, 1 Mn at 1.89 Å
O ×4 at 0.5288 0.4510 0.2465; neighbours 2 H at 0.99 Å, 1 Mn at 1.91 Å
O ×4 at 0.9693 0.5534 0.2648; neighbours 2 H at 0.99 Å, 1 Mn at 1.91 Å
O ×4 at 0.6956 0.6694 0.0788; neighbours 1 S at 1.46 Å
O ×4 at 0.7884 0.2099 0.1732; neighbours 1 S at 1.55 Å, 1 Mn at 1.86 Å
O ×4 at 0.7366 0.9066 0.1718; neighbours 1 S at 1.45 Å
O ×4 at 0.8120 0.6936 0.2180; neighbours 1 S at 1.46 Å
O ×4 at 0.9648 0.8033 0.4003; neighbours 1 S at 1.54 Å, 1 Mn at 1.84 Å
O ×4 at 0.9463 0.2466 0.4148; neighbours 1 S at 1.44 Å
O ×4 at 0.5530 0.7568 0.1021; neighbours 1 S at 1.43 Å
O ×4 at 0.5357 0.1984 0.1151; neighbours 1 S at 1.53 Å, 1 Mn at 1.85 Å
O ×4 at 0.6864 0.1924 0.2587; neighbours 1 S at 1.46 Å
O ×4 at 0.7635 0.4002 0.3185; neighbours 1 S at 1.45 Å
O ×4 at 0.7128 0.7103 0.3127; neighbours 1 S at 1.55 Å, 1 Mn at 1.86 Å
O ×4 at 0.8010 0.1583 0.4048; neighbours 1 S at 1.46 Å
O ×4 at 0.5878 0.2053 0.3692; neighbours 2 H at 0.98–1.03 Å, 1 Mn at 1.90 Å
O ×4 at 0.6891 0.9104 0.4821; neighbours 2 H at 0.99 Å, 1 Mn at 1.91 Å
O ×4 at 0.6884 0.6089 0.5354; neighbours 2 H at 0.99–1.01 Å, 1 Mn at 1.89 Å
O ×4 at 0.5537 0.8668 0.4050; neighbours 1 S at 1.47 Å
O ×4 at 0.5542 0.6105 0.4655; neighbours 1 S at 1.47 Å
Volume 225.5 Å³ per formula unit, formation energy -2898 kJ/mol

### Na5BiO5
Space group C2/m (No. 12), 22 atoms in the conventional cell
Cell: a = 10.812 Å, b = 4.499 Å, c = 6.474 Å, β = 108.62 °
Na ×4 at 0.6791 0.0000 0.8576; neighbours 5 O at 2.29–2.41 Å
Na ×4 at 0.6971 0.0000 0.3253; neighbours 5 O at 2.30–2.47 Å
Na ×2 at 0.0000 0.0000 0.5000; neighbours 4 O at 2.22–2.35 Å
Bi ×2 at 0.0000 0.0000 0.0000; neighbours 6 O at 2.07–2.25 Å
O ×4 at 0.6374 0.5000 0.8386; neighbours 1 Bi at 2.07 Å, 5 Na at 2.22–2.35 Å
O ×2 at 0.0000 0.5000 0.0000; neighbours 2 Bi at 2.25 Å, 4 Na at 2.40–2.47 Å
O ×4 at 0.6487 0.5000 0.3030; neighbours 1 Bi at 2.10 Å, 5 Na at 2.30–2.45 Å
Volume 149.2 Å³ per formula unit, formation energy -1634 kJ/mol

### Li5FeO4
Space group Pbca (No. 61), 80 atoms in the conventional cell
Cell: a = 5.051 Å, b = 16.046 Å, c = 9.618 Å
Li ×8 at 0.4007 0.5698 0.4411; neighbours 3 O at 1.82–1.98 Å
Li ×8 at 0.9987 0.2253 0.4550; neighbours 5 O at 2.02–2.23 Å
Li ×8 at 0.6023 0.0204 0.2977; neighbours 3 O at 1.88–2.02 Å
Li ×8 at 0.4095 0.1777 0.3160; neighbours 4 O at 1.96–2.12 Å
Li ×8 at 0.8722 0.8295 0.3108; neighbours 3 O at 1.84–1.88 Å
Fe ×8 at 0.3570 0.8822 0.4540; neighbours 4 O at 1.85–1.92 Å
O ×8 at 0.7043 0.8483 0.4779; neighbours 5 Li at 1.82–2.23 Å, 1 Fe at 1.85 Å
O ×8 at 0.2135 0.7913 0.3544; neighbours 5 Li at 1.88–2.14 Å, 1 Fe at 1.89 Å
O ×8 at 0.2687 0.9799 0.3639; neighbours 3 Li at 1.83–1.91 Å, 1 Fe at 1.85 Å
O ×8 at 0.7152 0.6254 0.3615; neighbours 1 Fe at 1.92 Å, 5 Li at 1.98–2.13 Å
Volume 97.4 Å³ per formula unit, formation energy -1900 kJ/mol

### Li3Ni2Si2O8
Space group P1 (No. 1), 15 atoms in the conventional cell
Cell: a = 4.881 Å, b = 5.276 Å, c = 6.331 Å, α = 88.72 °, β = 89.81 °, γ = 89.45 °
Li ×1 at 0.4980 0.1693 0.9984; neighbours 4 O at 1.90–2.14 Å
Li ×1 at 0.9987 0.8189 0.4969; neighbours 4 O at 1.86–2.04 Å
Li ×1 at 0.0057 0.3490 0.2422; neighbours 4 O at 1.94–2.12 Å
Si ×1 at 0.9958 0.3240 0.7500; neighbours 4 O at 1.59–1.67 Å
Si ×1 at 0.4889 0.6841 0.2446; neighbours 4 O at 1.60–1.66 Å
Ni ×1 at 0.9997 0.8273 0.9753; neighbours 4 O at 1.90–2.00 Å
Ni ×1 at 0.5032 0.1680 0.4977; neighbours 4 O at 1.81–1.88 Å
O ×1 at 0.1009 0.1928 0.9716; neighbours 1 Si at 1.63 Å, 2 Li at 1.95–1.97 Å, 1 Ni at 2.00 Å
O ×1 at 0.6657 0.2651 0.7385; neighbours 1 Si at 1.65 Å, 1 Ni at 1.81 Å, 1 Li at 1.90 Å
O ×1 at 0.0597 0.6182 0.7380; neighbours 1 Si at 1.59 Å, 1 Li at 1.86 Å, 1 Ni at 1.90 Å
O ×1 at 0.1220 0.1829 0.5376; neighbours 1 Si at 1.67 Å, 1 Ni at 1.88 Å, 2 Li at 2.04–2.12 Å
O ×1 at 0.6002 0.8409 0.4491; neighbours 1 Si at 1.65 Å, 1 Ni at 1.82 Å, 1 Li at 1.97 Å
O ×1 at 0.5960 0.3846 0.2693; neighbours 1 Si at 1.66 Å, 1 Ni at 1.88 Å, 2 Li at 2.01–2.14 Å
O ×1 at 0.1562 0.6880 0.2415; neighbours 1 Si at 1.62 Å, 2 Li at 1.93 Å, 1 Ni at 1.98 Å
O ×1 at 0.6095 0.8208 0.0372; neighbours 1 Si at 1.60 Å, 1 Li at 1.92 Å, 1 Ni at 1.94 Å
Volume 163.0 Å³ per formula unit, formation energy -3260 kJ/mol

### Er2TiO5
Space group Pnma (No. 62), 32 atoms in the conventional cell
Cell: a = 7.380 Å, b = 3.571 Å, c = 15.252 Å
Er ×4 at 0.1310 0.2500 0.5773; neighbours 8 O at 2.23–3.13 Å
Er ×4 at 0.1411 0.2500 0.2415; neighbours 6 O at 2.19–2.29 Å
Ti ×4 at 0.1270 0.2500 0.9224; neighbours 6 O at 1.82–2.43 Å
O ×4 at 0.0949 0.7500 0.6719; neighbours 4 Er at 2.19–2.31 Å
O ×4 at 0.0984 0.7500 0.9616; neighbours 3 Ti at 1.89–2.43 Å, 1 Er at 2.67 Å
O ×4 at 0.0971 0.7500 0.1497; neighbours 1 Ti at 1.99 Å, 3 Er at 2.29 Å
O ×4 at 0.1463 0.7500 0.4905; neighbours 1 Ti at 1.97 Å, 3 Er at 2.23–2.29 Å
O ×4 at 0.2608 0.2500 0.8220; neighbours 1 Ti at 1.82 Å, 3 Er at 2.28–3.13 Å
Volume 100.5 Å³ per formula unit, formation energy -2883 kJ/mol

### Ti3Os3As2P
Space group P-62m (No. 189), 9 atoms in the conventional cell
Cell: a = 6.407 Å, c = 3.671 Å
Ti ×3 at 0.4090 0.4090 0.5000; neighbours 1 P at 2.62 Å, 4 As at 2.67 Å, 6 Os at 2.88–2.93 Å, 6 Ti at 3.36–3.67 Å
As ×2 at 0.6667 0.3333 0.0000; neighbours 3 Os at 2.47 Å, 6 Ti at 2.67 Å
P ×1 at 0.0000 0.0000 0.5000; neighbours 6 Os at 2.41 Å, 3 Ti at 2.62 Å
Os ×3 at 0.7560 0.7560 0.0000; neighbours 2 P at 2.41 Å, 2 As at 2.47 Å, 2 Os at 2.71 Å, 6 Ti at 2.88–2.93 Å
Volume 130.5 Å³ per formula unit, formation energy -562 kJ/mol

### Sr2MgZn2Sn2P4O16
Space group P-1 (No. 2), 27 atoms in the conventional cell
Cell: a = 6.055 Å, b = 7.378 Å, c = 9.239 Å, α = 69.04 °, β = 74.88 °, γ = 89.31 °
Sr ×2 at 0.8851 0.2415 0.9598; neighbours 7 O at 2.43–2.64 Å
Mg ×1 at 0.5000 0.5000 0.0000; neighbours 6 O at 2.04–2.09 Å
Zn ×2 at 0.0552 0.6457 0.5284; neighbours 3 O at 2.02–2.29 Å
Sn ×2 at 0.3913 0.1370 0.5913; neighbours 3 O at 2.09–2.15 Å
P ×2 at 0.6084 0.5393 0.2383; neighbours 4 O at 1.52–1.55 Å
P ×2 at 0.2254 0.0902 0.2387; neighbours 4 O at 1.51–1.58 Å
O ×2 at 0.2259 0.4986 0.9037; neighbours 1 P at 1.54 Å, 1 Mg at 2.08 Å, 2 Sr at 2.64 Å
O ×2 at 0.3764 0.5613 0.2031; neighbours 1 P at 1.52 Å, 1 Mg at 2.04 Å, 1 Sr at 2.55 Å
O ×2 at 0.2884 0.2707 0.7607; neighbours 1 P at 1.55 Å, 1 Sn at 2.09 Å, 1 Sr at 2.60 Å
O ×2 at 0.9196 0.7959 0.6698; neighbours 1 P at 1.51 Å, 1 Zn at 2.02 Å
O ×2 at 0.7194 0.1076 0.6408; neighbours 1 P at 1.58 Å, 1 Zn at 2.13 Å, 1 Sn at 2.14 Å
O ×2 at 0.9050 0.9674 0.8622; neighbours 1 P at 1.53 Å, 2 Sr at 2.43–2.48 Å
O ×2 at 0.6078 0.3794 0.4010; neighbours 1 P at 1.54 Å, 1 Sn at 2.15 Å, 1 Zn at 2.29 Å
O ×2 at 0.4607 0.2011 0.1348; neighbours 1 P at 1.54 Å, 1 Mg at 2.09 Å, 1 Sr at 2.61 Å
Volume 370.5 Å³ per formula unit, formation energy -6486 kJ/mol